Crystal structures (calculated, machine-learned potential, ±1.2 kcal/mol per atom)

### NbZn3
Space group Pm-3m (No. 221), 4 atoms in the conventional cell
Cell: a = 3.920 Å
Nb ×1 at 0.5000 0.5000 0.5000
Zn ×3 at 0.0000 0.5000 0.0000
Volume 60.2 Å³ per formula unit, formation energy -16 kcal/mol
Same arrangement of atoms: LuPt3, DyPd3, ScRu3, NdGa3

### NbZn2
Space group P6_3/mmc (No. 194), 24 atoms in the conventional cell
Cell: a = 5.031 Å, c = 16.308 Å
Nb ×4 at 0.3333 0.6667 0.6565
Nb ×4 at 0.0000 0.0000 0.4092
Zn ×6 at 0.8395 0.6791 0.7500
Zn ×6 at 0.5000 0.0000 0.5000
Zn ×4 at 0.3333 0.6667 0.1269
Volume 44.7 Å³ per formula unit, formation energy -12 kcal/mol
Same arrangement of atoms: ZrFe2, ZrMn2, HfZn2, NbNi2

### Nb6Zn7
Space group R-3m (No. 166), 39 atoms in the conventional cell
Cell: a = 5.054 Å, c = 27.339 Å
Nb ×6 at 0.6667 0.3333 0.1685
Nb ×6 at 0.3333 0.6667 0.3158
Nb ×6 at 0.3333 0.6667 0.2111
Zn ×3 at 0.0000 0.0000 0.0000
Zn ×18 at 0.3387 0.1694 0.0754
Volume 201.6 Å³ per formula unit, formation energy -45 kcal/mol
Same arrangement of atoms: Nb6Ni7, W6Co7, W6Fe7, Ta6Fe7